Crystal structure (computed, ±0.7 kcal/mol per atom)

TlTi3Si2P6O25
Space group Cc (No. 9), 148 atoms in the conventional cell
Cell: a = 8.203 Å, b = 14.234 Å, c = 17.130 Å, β = 90.24 °
Ti ×4; neighbours 6 O at 1.91–1.93 Å
Ti ×4; neighbours 6 O at 1.90–1.96 Å
Ti ×4; neighbours 6 O at 2.00–2.07 Å
Tl ×4; neighbours 3 O at 2.81–2.92 Å
Si ×4; neighbours 4 O at 1.58–1.61 Å
Si ×4; neighbours 4 O at 1.58–1.61 Å
P ×4; neighbours 4 O at 1.51–1.57 Å
P ×4; neighbours 4 O at 1.51–1.57 Å
P ×4; neighbours 4 O at 1.50–1.58 Å
P ×4; neighbours 4 O at 1.51–1.57 Å
P ×4; neighbours 4 O at 1.50–1.58 Å
P ×4; neighbours 4 O at 1.50–1.57 Å
O ×4; neighbours 1 P at 1.58 Å, 1 Si at 1.61 Å
O ×4; neighbours 1 P at 1.57 Å, 1 Si at 1.61 Å
O ×4; neighbours 1 P at 1.58 Å, 1 Si at 1.61 Å
O ×4; neighbours 1 P at 1.57 Å, 1 Si at 1.61 Å
O ×4; neighbours 1 P at 1.57 Å, 1 Si at 1.61 Å
O ×4; neighbours 1 P at 1.57 Å, 1 Si at 1.61 Å
O ×4; neighbours 1 P at 1.51 Å, 1 Ti at 1.93 Å
O ×4; neighbours 1 P at 1.52 Å, 1 Ti at 1.91 Å
O ×4; neighbours 1 P at 1.52 Å, 1 Ti at 1.92 Å
O ×4; neighbours 1 P at 1.51 Å, 1 Ti at 1.93 Å
O ×4; neighbours 1 P at 1.52 Å, 1 Ti at 1.92 Å
O ×4; neighbours 1 P at 1.52 Å, 1 Ti at 1.91 Å
O ×4; neighbours 1 P at 1.52 Å, 1 Ti at 1.90 Å
O ×4; neighbours 1 P at 1.51 Å, 1 Ti at 2.00 Å, 1 Tl at 2.92 Å
O ×4; neighbours 1 P at 1.52 Å, 1 Ti at 1.90 Å
O ×4; neighbours 1 P at 1.50 Å, 1 Ti at 2.07 Å, 1 Tl at 2.81 Å
O ×4; neighbours 1 P at 1.52 Å, 1 Ti at 1.91 Å
O ×4; neighbours 1 P at 1.51 Å, 1 Ti at 2.06 Å, 1 Tl at 2.81 Å
O ×4; neighbours 1 P at 1.51 Å, 1 Ti at 2.00 Å
O ×4; neighbours 1 P at 1.52 Å, 1 Ti at 1.95 Å
O ×4; neighbours 1 P at 1.50 Å, 1 Ti at 2.04 Å
O ×4; neighbours 1 P at 1.52 Å, 1 Ti at 1.96 Å
O ×4; neighbours 1 P at 1.50 Å, 1 Ti at 2.06 Å
O ×4; neighbours 1 P at 1.52 Å, 1 Ti at 1.95 Å
O ×4; neighbours 2 Si at 1.58 Å
Volume 500.0 Å³ per formula unit, formation energy -2357 kcal/mol